## K3CrF6 polymorphs (calculated, from a machine-learned potential, ±1.5 kcal/mol)

a) R-3m, 260.5 Å³ per formula unit, relative energy 17.9 kcal/mol; a = 10.269 Å, c = 8.559 Å
   K (0.167, 0.333, 0.833): 6 F at 2.60–2.82 Å
   Cr (0.667, 0.333, 0.333): 6 F at 1.91 Å
   F (0.487, 0.243, 0.456): 1 Cr at 1.91 Å, 3 K at 2.60–2.82 Å

b) Fm-3m, 163.3 Å³ per formula unit, relative energy 0.0 kcal/mol; a = 8.676 Å
   K (0.250, 0.250, 0.750): 12 F at 3.08 Å
   K (0.000, 0.000, 0.000): 6 F at 2.44 Å
   Cr (0.500, 0.000, 0.000): 6 F at 1.90 Å
   F (0.719, 0.000, 0.000): 1 Cr at 1.90 Å, 5 K at 2.44–3.08 Å

## KCrF3 polymorphs (±3 kJ/mol)

a) C2/m, 71.5 Å³ per formula unit, energy above the lowest 0.0 kJ/mol; a = 7.899 Å, b = 8.586 Å, c = 5.774 Å, β = 133.1 °
   K (0.000, 0.248, 0.000): 12 F at 2.72–3.29 Å
   Cr (0.500, 0.000, 0.500): 6 F at 1.97–2.32 Å
   Cr (0.000, 0.000, 0.500): 6 F at 1.98–2.30 Å
   F (0.000, 0.230, 0.500): 2 Cr at 1.98–2.32 Å, 4 K at 2.89 Å
   F (0.813, 0.500, 0.040): 2 Cr at 1.97–2.30 Å, 4 K at 2.72–3.15 Å
   F (0.706, 0.500, 0.411): 2 Cr at 2.01 Å, 4 K at 2.74–3.29 Å

b) P4/mmm, 71.6 Å³ per formula unit, energy above the lowest 12.0 kJ/mol; a = 3.997 Å, c = 4.483 Å
   K (0.500, 0.500, 0.500): 12 F at 2.83–3.00 Å
   Cr (0.000, 0.000, 0.000): 6 F at 2.00–2.24 Å
   F (0.500, 0.000, 0.000): 2 Cr at 2.00 Å, 4 K at 3.00 Å
   F (0.000, 0.000, 0.500): 2 Cr at 2.24 Å, 4 K at 2.83 Å

c) I4/mcm, 72.2 Å³ per formula unit, energy above the lowest 2.2 kJ/mol; a = 6.008 Å, c = 8.007 Å
   K (0.500, 0.500, 0.250): 12 F at 2.92–3.00 Å
   Cr (0.500, 0.000, 0.500): 6 F at 1.97–2.28 Å
   F (0.232, 0.732, 0.500): 2 Cr at 1.97–2.28 Å, 4 K at 2.92 Å
   F (0.500, 0.000, 0.250): 2 Cr at 2.00 Å, 4 K at 3.00 Å

d) Ibam, 72.0 Å³ per formula unit, energy above the lowest 1.3 kJ/mol; a = 5.944 Å, b = 6.021 Å, c = 8.045 Å
   K (0.500, 0.500, 0.750): 12 F at 2.73–3.13 Å
   Cr (0.000, 0.500, 0.000): 6 F at 1.97–2.30 Å
   F (0.236, 0.198, 0.500): 2 Cr at 1.97–2.30 Å, 4 K at 2.73–3.13 Å
   F (0.500, 0.000, 0.250): 2 Cr at 2.01 Å, 4 K at 2.97–3.01 Å

## KCr2S4 polymorphs (±7 meV/atom)

1) I4_1md, 144.4 Å³ per formula unit, relative energy 218 meV/atom
   K: 8 S at 2.81–3.90 Å
   Cr: 6 S at 2.37–2.55 Å
   S: 3 Cr at 2.37–2.55 Å, 2 K at 2.81–3.90 Å
2) Pnma, 148.5 Å³ per formula unit, relative energy 75 meV/atom
   K: 8 S at 3.08–3.42 Å
   Cr: 5 to 6 S at 2.22–2.43 Å
   S: 2 to 3 Cr at 2.22–2.43 Å, 1 to 3 K at 3.08–3.42 Å
3) P-1, 148.5 Å³ per formula unit, relative energy 261 meV/atom
   K: 9 S at 3.03–4.02 Å
   Cr: 4 to 6 S at 2.09–2.56 Å
   S: 2 to 3 Cr at 2.09–2.56 Å, 1 to 3 K at 3.03–4.02 Å, 0 to 1 S at 2.11 Å
4) Pnma, 128.6 Å³ per formula unit, relative energy 55 meV/atom
   K: 9 S at 3.00–3.94 Å
   Cr: 6 S at 2.35–2.49 Å
   S: 3 Cr at 2.35–2.49 Å, 2 to 3 K at 3.00–3.94 Å
5) Pmmn, 151.1 Å³ per formula unit, relative energy 0 meV/atom
   K: 6 S at 3.07–3.19 Å
   Cr: 6 S at 2.37–2.38 Å
   S: 3 Cr at 2.37–2.38 Å, 1 to 2 K at 3.07–3.19 Å
6) P1, 151.2 Å³ per formula unit, relative energy 23 meV/atom
   K: 6 S at 3.10–3.21 Å
   Cr: 6 S at 2.34–2.40 Å
   S: 3 Cr at 2.34–2.40 Å, 1 to 2 K at 3.10–3.21 Å
7) Imm2, 147.1 Å³ per formula unit, relative energy 168 meV/atom
   K: 6 S at 2.79–3.47 Å
   Cr: 6 S at 2.35–2.65 Å
   S: 3 Cr at 2.35–2.65 Å, 1 to 2 K at 2.79–3.47 Å, 0 to 1 S at 2.07 Å
8) Pc, 138.8 Å³ per formula unit, relative energy 285 meV/atom
   K: 9 to 10 S at 2.89–4.01 Å
   Cr: 5 to 6 S at 2.18–2.65 Å
   S: 2 to 3 Cr at 2.18–2.65 Å, 1 to 3 K at 2.89–4.01 Å

## K2CrO4 polymorphs (±5 kJ/mol)

1) Pnma, 113.9 Å³ per formula unit, relative energy 0.0 kJ/mol; a = 7.613 Å, b = 5.821 Å, c = 10.282 Å
   K (0.163, 0.250, 0.914): 10 O at 2.67–3.21 Å
   K (0.514, 0.750, 0.803): 9 O at 2.71–3.14 Å
   Cr (0.730, 0.250, 0.922): 4 O at 1.64 Å
   O (0.307, 0.019, 0.652): 1 Cr at 1.65 Å, 5 K at 2.72–3.21 Å
   O (0.700, 0.750, 0.574): 1 Cr at 1.65 Å, 5 K at 2.71–3.21 Å
   O (0.514, 0.250, 0.917): 1 Cr at 1.64 Å, 4 K at 2.67–3.14 Å
2) P2_1/c, 114.4 Å³ per formula unit, relative energy 0.0 kJ/mol; a = 5.860 Å, b = 7.602 Å, c = 11.671 Å, β = 118.3 °
   K (0.823, 0.337, 0.083): 10 O at 2.66–3.33 Å
   K (0.537, 0.489, 0.302): 9 O at 2.71–3.39 Å
   Cr (0.833, 0.772, 0.079): 4 O at 1.64 Å
   O (0.811, 0.987, 0.079): 1 Cr at 1.64 Å, 4 K at 2.66–3.39 Å
   O (0.672, 0.685, 0.149): 1 Cr at 1.65 Å, 5 K at 2.72–3.33 Å
   O (0.706, 0.804, 0.428): 1 Cr at 1.66 Å, 5 K at 2.73–3.17 Å
   O (0.860, 0.211, 0.341): 1 Cr at 1.65 Å, 5 K at 2.71–3.28 Å

## Crystal structures (±0.7 kcal/mol per atom)

### KMgCr2FeO8
Space group Cm (No. 8), 26 atoms in the conventional cell
Cell: a = 8.500 Å, b = 5.665 Å, c = 7.778 Å, β = 102.08 °
K ×2 at 0.6012 0.0000 0.1432; neighbours 8 O at 2.68–2.89 Å
Mg ×2 at 0.9808 0.0000 0.8555; neighbours 4 O at 1.95–1.96 Å
Cr ×2 at 0.6166 0.0000 0.6839; neighbours 4 O at 1.71–1.78 Å
Cr ×2 at 0.7591 0.5000 0.2779; neighbours 4 O at 1.62–1.68 Å
Fe ×2 at 0.9295 0.0000 0.4878; neighbours 6 O at 1.90–2.09 Å
O ×2 at 0.7568 0.0000 0.8769; neighbours 1 Cr at 1.71 Å, 1 Mg at 1.95 Å, 1 K at 2.68 Å
O ×4 at 0.5003 0.7387 0.6781; neighbours 1 Cr at 1.78 Å, 1 Mg at 1.96 Å, 1 Fe at 2.00 Å
O ×4 at 0.8739 0.7404 0.2938; neighbours 1 Cr at 1.67 Å, 1 Fe at 2.09 Å, 2 K at 2.79–2.81 Å
O ×2 at 0.7112 0.0000 0.5086; neighbours 1 Cr at 1.72 Å, 1 Fe at 1.90 Å, 1 K at 2.80 Å
O ×2 at 0.6566 0.5000 0.4315; neighbours 1 Cr at 1.62 Å, 1 Fe at 2.07 Å
O ×2 at 0.6304 0.5000 0.0826; neighbours 1 Cr at 1.68 Å, 1 Mg at 1.95 Å, 2 K at 2.89 Å
Volume 183.1 Å³ per formula unit, formation energy −583 kcal/mol

### KCr2FeO10
Space group C2/m (No. 12), 28 atoms in the conventional cell
Cell: a = 10.242 Å, b = 5.421 Å, c = 7.691 Å, β = 114.35 °
K ×2 at 0.0000 0.0000 0.0000; neighbours 12 O at 2.71–3.48 Å
Cr ×4 at 0.6034 0.0000 0.7671; neighbours 4 O at 1.59–1.72 Å
Fe ×2 at 0.0000 0.0000 0.5000; neighbours 6 O at 1.66–1.90 Å
O ×8 at 0.9997 0.2416 0.6780; neighbours 1 Cr at 1.72 Å, 1 Fe at 1.90 Å, 1 K at 2.80 Å
O ×4 at 0.7354 0.0000 0.7087; neighbours 1 Cr at 1.59 Å, 1 K at 2.71 Å
O ×4 at 0.6586 0.0000 0.9955; neighbours 1 Cr at 1.61 Å, 3 K at 3.17–3.48 Å
O ×4 at 0.8221 0.0000 0.4092; neighbours 1 Fe at 1.66 Å
Volume 194.5 Å³ per formula unit, formation energy −394 kcal/mol

## KCrO2 polymorphs (±3 kJ/mol)

A) P2/m, 57.6 Å³ per formula unit, energy above the lowest 135.5 kJ/mol
   K: 8 O at 2.78–2.81 Å
   Cr: 4 O at 1.84–1.97 Å
   O: 2 Cr at 1.84–1.97 Å, 4 K at 2.78–2.81 Å
B) R-3m, 47.4 Å³ per formula unit, energy above the lowest 0.2 kJ/mol
   K: 6 O at 2.62 Å
   Cr: 6 O at 2.03 Å
   O: 3 Cr at 2.03 Å, 3 K at 2.62 Å
C) P6_3/mmc, 47.3 Å³ per formula unit, energy above the lowest 0.0 kJ/mol
   K: 6 O at 2.62 Å
   Cr: 6 O at 2.03 Å
   O: 3 Cr at 2.03 Å, 3 K at 2.62 Å